Relaxed crystal structures (calculated, ±5 kJ/mol per atom)

### Pd27Cd85
Space group Fmm2 (No. 42), 448 atoms in the conventional cell
Cell: a = 13.929 Å, b = 59.858 Å, c = 9.863 Å
Cd ×16 at 0.1865 0.6101 0.8618
Cd ×16 at 0.6791 0.7760 0.3515
Cd ×8 at 0.0000 0.9522 0.7790
Cd ×16 at 0.3830 0.8849 0.4408
Cd ×8 at 0.0000 0.8096 0.7878
Cd ×16 at 0.8884 0.6904 0.5408
Cd ×8 at 0.0000 0.9271 0.2906
Cd ×16 at 0.6236 0.9604 0.5087
Cd ×16 at 0.8223 0.5429 0.8373
Cd ×16 at 0.1850 0.8072 0.6127
Cd ×8 at 0.6858 0.5000 0.8717
Cd ×16 at 0.8740 0.8477 0.4808
Cd ×16 at 0.6868 0.5815 0.1223
Cd ×16 at 0.6779 0.6480 0.1452
Cd ×16 at 0.8831 0.9239 0.5397
Cd ×16 at 0.1783 0.5329 0.1433
Cd ×8 at 0.0000 0.7629 0.7057
Cd ×16 at 0.1757 0.7667 0.1526
Cd ×8 at 0.0000 0.6428 0.2053
Cd ×16 at 0.1780 0.6584 0.3371
Cd ×8 at 0.0000 0.9047 0.7406
Cd ×8 at 0.8883 0.0000 0.4428
Cd ×8 at 0.0000 0.8347 0.2669
Cd ×8 at 0.0000 0.6175 0.6908
Cd ×8 at 0.0000 0.7128 0.7551
Cd ×4 at 0.0000 0.5000 0.1965
Cd ×8 at 0.0000 0.9760 0.2215
Cd ×16 at 0.8809 0.7312 0.9615
Pd ×8 at 0.0000 0.7304 0.4874
Pd ×16 at 0.3250 0.9262 0.3251
Pd ×8 at 0.0000 0.8475 0.9864
Pd ×16 at 0.1749 0.6172 0.1581
Pd ×4 at 0.0000 0.0000 0.9759
Pd ×8 at 0.6766 0.5000 0.1625
Pd ×8 at 0.0000 0.5775 0.5111
Pd ×16 at 0.3228 0.6910 0.3211
Pd ×8 at 0.0000 0.8084 0.5083
Pd ×8 at 0.0000 0.9616 0.4974
Pd ×8 at 0.0000 0.8858 0.4709
Volume 2055.8 Å³ per formula unit, formation energy -3328 kJ/mol

---

### Pd3Cd
Space group I4/mmm (No. 139), 8 atoms in the conventional cell
Cell: a = 3.970 Å, c = 7.819 Å
Cd ×2 at 0.0000 0.0000 0.0000; neighbours 12 Pd at 2.79–2.81 Å
Pd ×4 at 0.5000 0.0000 0.7500; neighbours 4 Cd at 2.79 Å, 8 Pd at 2.79–2.81 Å
Pd ×2 at 0.5000 0.5000 0.0000; neighbours 8 Pd at 2.79 Å, 4 Cd at 2.81 Å
Volume 61.6 Å³ per formula unit, formation energy -122 kJ/mol

Relaxed crystal structures (±1.2 kcal/mol per atom)

PrPd2Cd20
Space group Fd-3m (No. 227), 184 atoms in the conventional cell, origin choice 2
Cell: a = 15.559 Å
Pr ×8 at 0.8750 0.8750 0.3750
Cd ×96 at 0.6765 0.8101 0.3101
Cd ×48 at 0.8750 0.8750 0.7377
Cd ×16 at 0.0000 0.7500 0.2500
Pd ×16 at 0.5000 0.7500 0.2500
Volume 470.8 Å³ per formula unit, formation energy −120 kcal/mol
Same arrangement of atoms: ZrNi2Zn20, TbNi2Cd20, LaNi2Cd20, YNi2Cd20

PrPdCd
Space group P-62m (No. 189), 9 atoms in the conventional cell
Cell: a = 7.613 Å, c = 4.026 Å
Pr ×3 at 0.4085 0.4085 0.0000
Cd ×3 at 0.7502 0.7502 0.5000
Pd ×2 at 0.6667 0.3333 0.5000
Pd ×1 at 0.0000 0.0000 0.0000
Volume 67.4 Å³ per formula unit, formation energy −50 kcal/mol
Same arrangement of atoms: MgDyAu, SmNiIn, PrNiZn, LaPdIn